# Relaxed crystal structure (calculated, ±0.05 eV/atom)

### TmIrSn
Space group P-62m (No. 189), 9 atoms in the conventional cell
Cell: a = 7.429 Å, c = 3.780 Å
Tm ×3 at 0.0000 0.4022 0.5000
Sn ×3 at 0.0000 0.7362 0.0000
Ir ×2 at 0.3333 0.6667 0.0000
Ir ×1 at 0.0000 0.0000 0.5000
Volume 60.2 Å³ per formula unit, formation energy -0.930 eV/atom